## Polymorphs of K2Mo2O15 (calculated, machine-learned potential, ±7 meV/atom)

1) P-1, 331.9 Å³ per formula unit, energy above the lowest 0 meV/atom; a = 5.933 Å, b = 10.110 Å, c = 12.086 Å, α = 72.5 °, β = 84.2 °, γ = 73.8 °
   K: 9 to 10 O at 2.67–3.46 Å
   Mo: 5 O at 1.71–1.98 Å
   O: 0 to 1 O at 1.20–1.50 Å, 0 to 2 Mo at 1.71–1.98 Å, 1 to 2 K at 2.67–3.46 Å
2) P-1, 329.6 Å³ per formula unit, energy above the lowest 72 meV/atom; a = 6.430 Å, b = 7.780 Å, c = 14.237 Å, α = 76.3 °, β = 78.0 °, γ = 74.6 °
   K: 9 O at 2.68–3.49 Å
   Mo: 5 to 6 O at 1.71–2.18 Å
   O: 0 to 2 Mo at 1.71–2.18 Å, 0 to 1 O at 1.20–1.49 Å, 0 to 2 K at 2.68–3.49 Å

## Polymorphs of K3Mo10O30 (±30 kJ/mol)

A) P1, 641.5 Å³ per formula unit, energy above the lowest 636.9 kJ/mol
   K: 7 to 10 O at 2.54–3.53 Å
   Mo: 5 to 7 O at 1.67–2.48 Å, 0 to 1 Mo at 2.57–2.60 Å
   O: 0 to 1 O at 1.46 Å, 1 to 3 Mo at 1.67–2.48 Å, 0 to 2 K at 2.54–3.53 Å

B) P1, 734.9 Å³ per formula unit, energy above the lowest 425.5 kJ/mol
   K: 6 to 8 O at 2.63–3.38 Å
   Mo: 4 to 6 O at 1.69–2.53 Å
   O: 1 to 3 Mo at 1.69–2.53 Å, 0 to 2 K at 2.63–3.38 Å

C) C2/m, 592.8 Å³ per formula unit, energy above the lowest 0.0 kJ/mol
   K: 10 O at 2.68–3.41 Å
   Mo: 6 O at 1.69–2.34 Å
   O: 1 to 3 Mo at 1.69–2.34 Å, 0 to 2 K at 2.68–3.41 Å